# Crystal structures (computed, ±5 kJ/mol per atom)

K3Ga13
Space group Cmcm (No. 63), 128 atoms in the conventional cell
Cell: a = 6.420 Å, b = 16.118 Å, c = 28.305 Å
K ×8; neighbours 13 Ga at 3.25–3.97 Å, 2 K at 3.58–3.98 Å
K ×8; neighbours 14 Ga at 3.40–4.04 Å, 4 K at 3.58–3.95 Å
K ×8; neighbours 15 Ga at 3.28–3.93 Å, 3 K at 3.94–3.98 Å
Ga ×8; neighbours 4 Ga at 2.51–2.55 Å, 3 K at 3.52–3.54 Å
Ga ×16; neighbours 6 Ga at 2.48–2.68 Å, 2 K at 3.25–3.35 Å
Ga ×16; neighbours 6 Ga at 2.51–2.71 Å, 3 K at 3.33–4.02 Å
Ga ×16; neighbours 6 Ga at 2.57–2.85 Å, 3 K at 3.41–3.74 Å
Ga ×8; neighbours 5 Ga at 2.55–2.76 Å, 5 K at 3.80–3.93 Å
Ga ×8; neighbours 6 Ga at 2.54–2.80 Å, 3 K at 3.67–3.97 Å
Ga ×4; neighbours 7 Ga at 2.47–2.85 Å, 4 K at 4.04 Å
Ga ×8; neighbours 6 Ga at 2.53–2.69 Å, 4 K at 3.61–3.73 Å
Ga ×8; neighbours 6 Ga at 2.49–2.80 Å, 3 K at 3.54–3.56 Å
Ga ×8; neighbours 6 Ga at 2.49–2.76 Å, 3 K at 3.40–3.63 Å
Ga ×4; neighbours 3 Ga at 2.47–2.53 Å, 6 K at 3.28–3.90 Å
Volume 366.1 Å³ per formula unit, formation energy -275 kJ/mol

K4SnSb2F14
Space group P-1 (No. 2), 21 atoms in the conventional cell
Cell: a = 6.668 Å, b = 7.378 Å, c = 7.541 Å, α = 92.76 °, β = 91.64 °, γ = 115.67 °
K ×2; neighbours 8 F at 2.62–2.90 Å
K ×2; neighbours 11 F at 2.60–3.20 Å
Sn ×1; neighbours 6 F at 1.96 Å
Sb ×2; neighbours 4 F at 1.94–2.07 Å
F ×2; neighbours 1 Sb at 1.95 Å, 3 K at 2.67–2.91 Å
F ×2; neighbours 1 Sn at 1.96 Å, 2 K at 2.76–2.85 Å
F ×2; neighbours 1 Sb at 1.94 Å, 3 K at 2.68–2.86 Å
F ×2; neighbours 1 Sn at 1.97 Å, 3 K at 2.71–3.08 Å
F ×2; neighbours 1 Sb at 2.07 Å, 2 K at 2.60–2.95 Å
F ×2; neighbours 1 Sn at 1.96 Å, 3 K at 2.80–3.20 Å
F ×2; neighbours 1 Sb at 2.06 Å, 3 K at 2.62–2.66 Å
Volume 333.5 Å³ per formula unit, formation energy -5721 kJ/mol

Be2GeO4
Space group R-3 (No. 148), 126 atoms in the conventional cell
Cell: a = 12.704 Å, c = 8.408 Å
Be ×18; neighbours 4 O at 1.63 Å
Be ×18; neighbours 4 O at 1.62–1.66 Å
Ge ×18; neighbours 4 O at 1.74 Å
O ×18; neighbours 2 Be at 1.63 Å, 1 Ge at 1.74 Å
O ×18; neighbours 2 Be at 1.63 Å, 1 Ge at 1.74 Å
O ×18; neighbours 2 Be at 1.65 Å, 1 Ge at 1.75 Å
O ×18; neighbours 2 Be at 1.62–1.64 Å, 1 Ge at 1.75 Å
Volume 65.3 Å³ per formula unit, formation energy -1809 kJ/mol

Na2Ga3Sb3
Space group Pnma (No. 62), 32 atoms in the conventional cell
Cell: a = 26.777 Å, b = 4.271 Å, c = 7.228 Å
Na ×4; neighbours 6 Sb at 3.21–3.43 Å, 2 Na at 3.84 Å
Na ×4; neighbours 6 Ga at 3.02–3.22 Å, 5 Sb at 3.38–3.42 Å
Ga ×4; neighbours 1 Ga at 2.53 Å, 3 Sb at 2.66–2.71 Å, 2 Na at 3.13 Å
Ga ×4; neighbours 1 Ga at 2.53 Å, 3 Sb at 2.70–2.79 Å, 3 Na at 3.20–3.22 Å
Ga ×4; neighbours 4 Sb at 2.62–2.71 Å, 1 Na at 3.02 Å
Sb ×4; neighbours 4 Ga at 2.70–2.79 Å, 3 Na at 3.38–3.42 Å
Sb ×4; neighbours 3 Ga at 2.67–2.71 Å, 5 Na at 3.34–3.43 Å
Sb ×4; neighbours 3 Ga at 2.62–2.66 Å, 3 Na at 3.21–3.24 Å
Volume 206.7 Å³ per formula unit, formation energy -259 kJ/mol

---

# Crystal structures (±0.7 kcal/mol per atom)

Li4NiMn5O12
Space group P-1 (No. 2), 22 atoms in the conventional cell
Cell: a = 4.923 Å, b = 4.964 Å, c = 9.898 Å, α = 90.25 °, β = 96.64 °, γ = 118.24 °
Li ×2 at 0.9469 0.8217 0.2534; neighbours 5 O at 2.00–2.33 Å
Li ×2 at 0.3996 0.8424 0.7389; neighbours 5 O at 2.02–2.15 Å
Mn ×1 at 0.5000 0.0000 0.0000; neighbours 6 O at 1.88–1.93 Å, 2 Mn at 2.81 Å
Mn ×2 at 0.3355 0.1720 0.5010; neighbours 6 O at 1.89–1.93 Å
Mn ×2 at 0.8229 0.6634 0.9840; neighbours 6 O at 1.90–2.24 Å, 1 Mn at 2.81 Å
Ni ×1 at 0.0000 0.5000 0.5000; neighbours 6 O at 1.99–2.10 Å
O ×2 at 0.3239 0.8480 0.3947; neighbours 2 Mn at 1.89–1.91 Å, 1 Ni at 2.10 Å, 2 Li at 2.10–2.14 Å
O ×2 at 0.0428 0.8811 0.6060; neighbours 2 Mn at 1.91–1.93 Å, 2 Li at 2.00–2.15 Å, 1 Ni at 2.07 Å
O ×2 at 0.8478 0.3512 0.0995; neighbours 3 Mn at 1.93–1.97 Å, 1 Li at 2.08 Å
O ×2 at 0.4172 0.2710 0.8927; neighbours 3 Mn at 1.88–2.12 Å, 1 Li at 2.03 Å
O ×2 at 0.6189 0.4800 0.3954; neighbours 2 Mn at 1.91–1.93 Å, 1 Ni at 1.99 Å, 2 Li at 2.04–2.33 Å
O ×2 at 0.2331 0.0346 0.1146; neighbours 3 Mn at 1.90–2.24 Å, 2 Li at 2.01 Å
Volume 211.2 Å³ per formula unit, formation energy -1012 kcal/mol

Co2FeO4
Space group Imma (No. 74), 28 atoms in the conventional cell
Cell: a = 5.782 Å, b = 5.842 Å, c = 8.227 Å
Fe ×4 at 0.5000 0.0000 0.5000; neighbours 6 O at 1.99–2.02 Å
Co ×4 at 0.7500 0.7500 0.2500; neighbours 6 O at 1.92 Å
Co ×4 at 0.5000 0.7500 0.8765; neighbours 4 O at 1.93–1.97 Å
O ×8 at 0.5000 0.5302 0.2557; neighbours 3 Co at 1.93–1.97 Å, 1 Fe at 2.02 Å
O ×8 at 0.2674 0.7500 0.4833; neighbours 2 Co at 1.92 Å, 2 Fe at 1.99 Å
Volume 69.5 Å³ per formula unit, formation energy -236 kcal/mol

K2InAsF6
Space group P1 (No. 1), 10 atoms in the conventional cell
Cell: a = 6.044 Å, b = 6.219 Å, c = 6.257 Å, α = 65.55 °, β = 65.79 °, γ = 87.70 °
K ×1 at 0.2287 0.6767 0.5501; neighbours 6 F at 2.60–2.87 Å
K ×1 at 0.7793 0.2213 0.5262; neighbours 6 F at 2.53–3.06 Å
In ×1 at 0.5375 0.5066 0.9721; neighbours 3 F at 2.13–2.37 Å
As ×1 at 0.9928 0.9604 0.0430; neighbours 4 F at 1.74–2.09 Å
F ×1 at 0.8252 0.8107 0.8914; neighbours 1 As at 2.09 Å, 1 In at 2.37 Å, 2 K at 2.73–2.87 Å
F ×1 at 0.6948 0.9159 0.2808; neighbours 1 As at 1.74 Å, 2 K at 2.71–3.06 Å
F ×1 at 0.0978 0.0524 0.2368; neighbours 1 As at 1.85 Å, 2 K at 2.58–2.69 Å
F ×1 at 0.0172 0.6591 0.2416; neighbours 1 As at 1.81 Å, 2 K at 2.62–2.75 Å
F ×1 at 0.8739 0.3174 0.8849; neighbours 1 In at 2.29 Å, 2 K at 2.61–2.81 Å
F ×1 at 0.4528 0.3793 0.3730; neighbours 1 In at 2.13 Å, 2 K at 2.53–2.60 Å
Volume 192.9 Å³ per formula unit, formation energy -559 kcal/mol